## Crystal structures (computed, from a machine-learned potential, ±0.7 kcal/mol per atom)

RbCu2Se2O10
Space group Cm (No. 8), 30 atoms in the conventional cell
Cell: a = 9.302 Å, b = 6.080 Å, c = 8.618 Å, β = 116.54 °
Rb ×2 at 0.4999 0.0000 0.5001; neighbours 12 O at 2.88–3.46 Å
Cu ×4 at 0.2496 0.7467 0.0012; neighbours 6 O at 1.80–2.38 Å
Se ×2 at 0.4438 0.5000 0.7418; neighbours 4 O at 1.60–1.68 Å
Se ×2 at 0.0570 0.0000 0.2584; neighbours 4 O at 1.60–1.68 Å
O ×2 at 0.8340 0.0000 0.8447; neighbours 1 Se at 1.62 Å, 2 Cu at 2.37 Å, 1 Rb at 3.20 Å
O ×2 at 0.6684 0.5000 0.1573; neighbours 1 Se at 1.62 Å, 2 Cu at 2.38 Å, 1 Rb at 3.18 Å
O ×2 at 0.3394 0.5000 0.5350; neighbours 1 Se at 1.60 Å, 3 Rb at 3.04–3.46 Å
O ×2 at 0.1595 0.0000 0.4653; neighbours 1 Se at 1.60 Å, 3 Rb at 3.04–3.45 Å
O ×4 at 0.5603 0.7249 0.7957; neighbours 1 Se at 1.68 Å, 1 Cu at 1.87 Å, 1 Rb at 2.88 Å
O ×4 at 0.9409 0.7747 0.2027; neighbours 1 Se at 1.68 Å, 1 Cu at 1.85 Å, 1 Rb at 2.90 Å
O ×2 at 0.3235 0.0000 0.9465; neighbours 2 Cu at 1.83 Å
O ×2 at 0.1730 0.5000 0.0517; neighbours 2 Cu at 1.80 Å
Volume 218.0 Å³ per formula unit, formation energy -259 kcal/mol

Na6Zn5NbP3S6O36
Space group Cc (No. 9), 228 atoms in the conventional cell
Cell: a = 15.049 Å, b = 8.738 Å, c = 21.861 Å, β = 91.05 °
Na ×4 at 0.8192 0.8666 0.3923; neighbours 8 O at 2.30–2.81 Å
Na ×4 at 0.5160 0.8361 0.4109; neighbours 7 O at 2.26–2.60 Å
Na ×4 at 0.1660 0.8868 0.0882; neighbours 7 O at 2.29–3.00 Å
Na ×4 at 0.4858 0.4763 0.4992; neighbours 6 O at 2.34–2.56 Å
Na ×4 at 0.3491 0.0059 0.1690; neighbours 5 O at 2.30–2.43 Å
Na ×4 at 0.6530 0.8208 0.8433; neighbours 5 O at 2.30–2.57 Å
Nb ×4 at 0.6708 0.9796 0.6863; neighbours 6 O at 1.89–2.04 Å
Zn ×4 at 0.4947 0.4591 0.6534; neighbours 5 O at 1.92–2.33 Å
Zn ×4 at 0.5178 0.5347 0.3362; neighbours 4 O at 1.93–2.06 Å
Zn ×4 at 0.3308 0.9984 0.3143; neighbours 6 O at 1.97–2.19 Å
Zn ×4 at 0.3353 0.9877 0.0221; neighbours 5 O at 2.04–2.13 Å
Zn ×4 at 0.6770 0.0061 0.9849; neighbours 6 O at 1.95–2.27 Å
P ×4 at 0.5009 0.1689 0.7534; neighbours 4 O at 1.50–1.61 Å
P ×4 at 0.1522 0.1094 0.7383; neighbours 4 O at 1.50–1.61 Å
P ×4 at 0.8199 0.1528 0.0769; neighbours 4 O at 1.50–1.59 Å
S ×4 at 0.8604 0.1175 0.7554; neighbours 4 O at 1.44–1.52 Å
S ×4 at 0.3254 0.7179 0.4155; neighbours 4 O at 1.46–1.49 Å
S ×4 at 0.4753 0.1536 0.4240; neighbours 4 O at 1.47 Å
S ×4 at 0.1790 0.1384 0.4249; neighbours 4 O at 1.45–1.49 Å
S ×4 at 0.6715 0.7197 0.0860; neighbours 4 O at 1.44–1.50 Å
S ×4 at 0.5185 0.1526 0.0759; neighbours 4 O at 1.45–1.51 Å
O ×4 at 0.4859 0.2751 0.7005; neighbours 1 P at 1.50 Å, 1 Zn at 1.92 Å
O ×4 at 0.1048 0.0585 0.6806; neighbours 1 P at 1.50 Å, 1 Zn at 1.95 Å, 1 Na at 2.29 Å
O ×4 at 0.4139 0.6229 0.7012; neighbours 1 S at 1.45 Å, 1 Zn at 2.16 Å
O ×4 at 0.5228 0.7503 0.3134; neighbours 1 P at 1.52 Å, 1 Zn at 1.95 Å, 1 Na at 2.26 Å
O ×4 at 0.8951 0.9871 0.3027; neighbours 1 S at 1.47 Å, 1 Zn at 2.02 Å, 1 Na at 2.52 Å
O ×4 at 0.5965 0.3937 0.2956; neighbours 1 P at 1.52 Å, 1 Zn at 1.93 Å, 1 Na at 2.30 Å
O ×4 at 0.3106 0.7913 0.3555; neighbours 1 S at 1.47 Å, 1 Zn at 2.05 Å, 1 Na at 2.57 Å
O ×4 at 0.4297 0.0512 0.3804; neighbours 1 S at 1.47 Å, 1 Zn at 2.11 Å, 1 Na at 2.37 Å
O ×4 at 0.2409 0.0965 0.3777; neighbours 1 S at 1.45 Å, 1 Zn at 2.13 Å, 1 Na at 2.65 Å
O ×4 at 0.3207 0.1723 0.9654; neighbours 1 S at 1.46 Å, 1 Zn at 2.04 Å
O ×4 at 0.2114 0.9083 0.9859; neighbours 1 S at 1.47 Å, 1 Zn at 2.13 Å, 1 Na at 2.36 Å
O ×4 at 0.4349 0.8626 0.9846; neighbours 1 S at 1.47 Å, 1 Zn at 2.04 Å
O ×4 at 0.6843 0.8209 0.0349; neighbours 1 S at 1.44 Å, 1 Zn at 1.95 Å
O ×4 at 0.7858 0.1108 0.0135; neighbours 1 P at 1.51 Å, 1 Zn at 1.97 Å, 1 Na at 2.71 Å
O ×4 at 0.5627 0.0970 0.0211; neighbours 1 S at 1.46 Å, 1 Zn at 2.07 Å, 1 Na at 2.56 Å
O ×4 at 0.6656 0.1869 0.6436; neighbours 1 S at 1.50 Å, 1 Nb at 2.04 Å
O ×4 at 0.5701 0.9021 0.6314; neighbours 1 S at 1.51 Å, 1 Nb at 2.03 Å
O ×4 at 0.7506 0.9113 0.6248; neighbours 1 P at 1.59 Å, 1 Nb at 1.92 Å, 1 Na at 3.00 Å
O ×4 at 0.5894 0.3680 0.5784; neighbours 1 S at 1.46 Å, 1 Zn at 2.33 Å, 2 Na at 2.44–2.49 Å
O ×4 at 0.5189 0.6813 0.5755; neighbours 1 S at 1.45 Å, 2 Na at 2.30–2.49 Å
O ×4 at 0.9086 0.9219 0.5886; neighbours 1 P at 1.50 Å, 1 Zn at 1.93 Å, 1 Na at 2.34 Å
O ×4 at 0.4118 0.6389 0.4187; neighbours 1 S at 1.47 Å, 3 Na at 2.34–2.81 Å
O ×4 at 0.4683 0.3148 0.4057; neighbours 1 S at 1.47 Å, 2 Na at 2.30–2.50 Å
O ×4 at 0.0901 0.0675 0.4157; neighbours 1 S at 1.48 Å, 1 Zn at 2.06 Å, 2 Na at 2.56–2.60 Å
O ×4 at 0.4269 0.9468 0.2575; neighbours 1 P at 1.51 Å, 1 Zn at 1.97 Å, 1 Na at 2.30 Å
O ×4 at 0.3427 0.2343 0.2815; neighbours 1 S at 1.44 Å, 1 Zn at 2.19 Å, 1 Na at 2.71 Å
O ×4 at 0.2416 0.9660 0.2461; neighbours 1 P at 1.50 Å, 1 Zn at 2.01 Å, 1 Na at 2.38 Å
O ×4 at 0.2474 0.1157 0.0936; neighbours 1 S at 1.47 Å, 2 Na at 2.35–2.43 Å
O ×4 at 0.3177 0.8257 0.0876; neighbours 1 P at 1.53 Å, 1 Zn at 2.04 Å, 2 Na at 2.35–2.42 Å
O ×4 at 0.4294 0.0900 0.0811; neighbours 1 S at 1.45 Å, 1 Zn at 2.10 Å, 1 Na at 2.40 Å
O ×4 at 0.7537 0.8993 0.9185; neighbours 1 S at 1.49 Å, 1 Zn at 2.09 Å, 2 Na at 2.32–2.35 Å
O ×4 at 0.6675 0.1927 0.9217; neighbours 1 S at 1.49 Å, 1 Zn at 2.14 Å, 2 Na at 2.30–2.44 Å
O ×4 at 0.5697 0.8935 0.9258; neighbours 1 S at 1.48 Å, 1 Zn at 2.27 Å, 2 Na at 2.31–2.52 Å
O ×4 at 0.5873 0.0675 0.7398; neighbours 1 P at 1.61 Å, 1 Nb at 1.89 Å
O ×4 at 0.6704 0.7894 0.7293; neighbours 1 P at 1.61 Å, 1 Nb at 1.91 Å, 1 Na at 2.53 Å
O ×4 at 0.7700 0.0495 0.7384; neighbours 1 S at 1.52 Å, 1 Nb at 1.96 Å
Volume 718.6 Å³ per formula unit, formation energy -2711 kcal/mol

VF5
Space group C2/c (No. 15), 24 atoms in the conventional cell
Cell: a = 3.020 Å, b = 10.074 Å, c = 12.048 Å, β = 93.16 °
V ×4 at 0.2500 0.7500 0.0000; neighbours 6 F at 1.72–1.94 Å
F ×4 at 0.0000 0.0457 0.7500
F ×8 at 0.2699 0.1960 0.0901; neighbours 2 V at 1.94 Å
F ×8 at 0.7360 0.9026 0.4351; neighbours 1 V at 1.72 Å
Volume 91.5 Å³ per formula unit, formation energy -301 kcal/mol